Crystal structures (calculated, ±0.03 eV/atom)

### BaPbP2O7
Space group Pnma (No. 62), 44 atoms in the conventional cell
Cell: a = 9.057 Å, b = 5.584 Å, c = 13.376 Å
Ba ×4 at 0.1585 0.7500 0.7609; neighbours 9 O at 2.65–3.10 Å
P ×4 at 0.2822 0.7500 0.4666; neighbours 4 O at 1.51–1.61 Å
P ×4 at 0.0421 0.7500 0.3205; neighbours 4 O at 1.51–1.60 Å
Pb ×4 at 0.3640 0.2500 0.5883; neighbours 9 O at 2.40–2.90 Å
O ×8 at 0.3568 0.5249 0.4267; neighbours 1 P at 1.52 Å, 2 Pb at 2.65–2.83 Å, 1 Ba at 2.70 Å
O ×4 at 0.2768 0.7500 0.5794; neighbours 1 P at 1.51 Å, 1 Ba at 2.65 Å, 2 Pb at 2.90 Å
O ×4 at 0.1132 0.7500 0.4303; neighbours 2 P at 1.60 Å
O ×4 at 0.8767 0.7500 0.3365; neighbours 1 P at 1.51 Å, 1 Pb at 2.40 Å, 2 Ba at 3.10 Å
O ×8 at 0.0927 0.9732 0.2652; neighbours 1 P at 1.52 Å, 1 Pb at 2.70 Å, 2 Ba at 2.73–2.77 Å
Volume 169.1 Å³ per formula unit, formation energy -2.653 eV/atom

---

### BaPdP2O7
Space group Pnma (No. 62), 44 atoms in the conventional cell
Cell: a = 13.830 Å, b = 6.041 Å, c = 7.476 Å
Ba ×4 at 0.2373 0.2500 0.2488; neighbours 10 O at 2.60–3.64 Å
P ×4 at 0.1222 0.2500 0.7738; neighbours 4 O at 1.49–1.60 Å
P ×4 at 0.4183 0.2500 0.6785; neighbours 4 O at 1.48–1.61 Å
Pd ×4 at 0.0000 0.0000 0.5000; neighbours 4 O at 2.00–2.01 Å
O ×4 at 0.3483 0.2500 0.5293; neighbours 1 P at 1.48 Å, 3 Ba at 2.60–3.64 Å
O ×4 at 0.0274 0.2500 0.8976; neighbours 2 P at 1.60 Å
O ×4 at 0.2088 0.2500 0.8914; neighbours 1 P at 1.49 Å, 3 Ba at 2.70–3.29 Å
O ×8 at 0.4109 0.0387 0.7925; neighbours 1 P at 1.54 Å, 1 Pd at 2.00 Å, 1 Ba at 2.71 Å
O ×8 at 0.1173 0.0412 0.6556; neighbours 1 P at 1.54 Å, 1 Pd at 2.01 Å, 1 Ba at 2.76 Å
Volume 156.1 Å³ per formula unit, formation energy -2.478 eV/atom

---

### BaPtP4O14
Space group P1 (No. 1), 80 atoms in the conventional cell
Cell: a = 7.069 Å, b = 9.382 Å, c = 19.395 Å, α = 102.02 °, β = 93.10 °, γ = 110.74 °
Ba: neighbours 10 to 11 O at 2.55–3.63 Å
P: neighbours 3 to 4 O at 1.46–1.71 Å, 0 to 1 Pt at 2.26–2.29 Å
Pt: neighbours 2 O at 2.08–2.21 Å, 2 P at 2.26–2.29 Å
O: neighbours 0 to 2 P at 1.46–1.71 Å, 0 to 2 Ba at 2.55–3.63 Å, 0 to 1 Pt at 2.08–2.21 Å, 0 to 1 O at 1.20–1.36 Å
Volume 291.2 Å³ per formula unit, formation energy -1.751 eV/atom